Crystal structures (computed, ±5 kJ/mol per atom)

Ho4RhIn
Space group F-43m (No. 216), 96 atoms in the conventional cell
Cell: a = 13.437 Å
Ho ×24; neighbours 2 In at 3.19 Å, 2 Rh at 3.43 Å, 10 Ho at 3.43–3.56 Å
Ho ×16; neighbours 3 Rh at 2.80 Å, 3 In at 3.38 Å, 9 Ho at 3.43–3.80 Å
Ho ×24; neighbours 2 Rh at 2.77 Å, 2 In at 3.42 Å, 10 Ho at 3.55–3.63 Å
In ×16; neighbours 3 In at 3.15 Å, 9 Ho at 3.19–3.42 Å
Rh ×16; neighbours 9 Ho at 2.77–3.43 Å
Volume 151.6 Å³ per formula unit, formation energy -342 kJ/mol
Same arrangement of atoms: Nd4PtCd, Er4PdCd, MgNd4Pt, Ho4CoCd

---

Ho20Rh19In40
Space group P-4m2 (No. 115), 79 atoms in the conventional cell
Cell: a = 13.350 Å, c = 9.166 Å
Ho ×2; neighbours 4 Rh at 3.03 Å, 8 In at 3.25–3.37 Å, 5 Ho at 3.75–4.35 Å
Ho ×2; neighbours 4 Rh at 2.95–3.00 Å, 8 In at 3.27–3.34 Å, 5 Ho at 3.94–4.35 Å
Ho ×8; neighbours 4 Rh at 2.98–3.47 Å, 10 In at 3.13–3.69 Å, 4 Ho at 3.94–4.67 Å
Ho ×4; neighbours 4 Rh at 2.91–3.67 Å, 9 In at 3.06–3.35 Å, 3 Ho at 3.75–3.96 Å
Ho ×4; neighbours 5 Rh at 2.92–3.81 Å, 9 In at 3.06–3.39 Å, 3 Ho at 3.79–4.01 Å
In ×4; neighbours 3 Rh at 2.74–2.83 Å, 4 In at 3.00–3.27 Å, 4 Ho at 3.09–3.18 Å
In ×4; neighbours 3 Rh at 2.74–2.81 Å, 4 In at 3.02–3.26 Å, 4 Ho at 3.10–3.24 Å
In ×4; neighbours 3 Rh at 2.79–2.94 Å, 5 Ho at 3.13–3.34 Å, 5 In at 3.18–3.27 Å
In ×4; neighbours 3 Rh at 2.78–2.89 Å, 5 Ho at 3.17–3.39 Å, 5 In at 3.18–3.26 Å
In ×4; neighbours 2 Rh at 2.66 Å, 6 In at 2.96–3.18 Å, 4 Ho at 3.35–3.61 Å
In ×4; neighbours 3 Rh at 2.66–2.82 Å, 6 In at 3.02–3.18 Å, 4 Ho at 3.33–3.69 Å
In ×4; neighbours 3 Rh at 2.66–2.80 Å, 4 In at 3.04–3.15 Å, 4 Ho at 3.14–3.24 Å
In ×4; neighbours 2 Rh at 2.76 Å, 6 In at 2.96–3.44 Å, 4 Ho at 3.24 Å
In ×8; neighbours 3 Rh at 2.74–2.83 Å, 6 Ho at 3.06–3.37 Å, 3 In at 3.15–3.54 Å
Rh ×4; neighbours 6 In at 2.66–2.94 Å, 4 Ho at 2.98–3.38 Å
Rh ×4; neighbours 6 In at 2.66–2.89 Å, 4 Ho at 2.95–3.40 Å
Rh ×8; neighbours 5 In at 2.74–2.83 Å, 5 Ho at 2.91–3.47 Å
Rh ×1; neighbours 8 In at 2.66–2.83 Å, 4 Ho at 3.67 Å
Rh ×1; neighbours 8 In at 2.70–2.81 Å, 4 Ho at 3.66 Å
Rh ×1; neighbours 8 In at 2.66–2.82 Å, 4 Ho at 3.81 Å
Volume 1633.5 Å³ per formula unit, formation energy -5654 kJ/mol